## Ternary chlorides from YCl3 and chlorides of the alkali metals (calculated, machine-learned potential, ±1.7 kcal/mol)

| element | reaction | energy per formula unit of product (kcal/mol) |
| --- | --- | --- |
| K | KCl + 2 YCl3 -> KY2Cl7 | −12 |
| Rb | RbCl + 2 YCl3 -> RbY2Cl7 | −16 |
| Cs | CsCl + 2 YCl3 -> CsY2Cl7 | −19 |

---

## Ternary oxides from ZrO2 and oxides of the alkali metals (±0.1 eV)

- Li: reaction Li2O + ZrO2 ⟶ Li2ZrO3, energy per formula unit of product -0.53 eV
- Na: reaction Na2O + ZrO2 ⟶ Na2ZrO3, energy per formula unit of product -1.53 eV
- K: reaction K2O + ZrO2 ⟶ K2ZrO3, energy per formula unit of product -1.34 eV
- Rb: reaction Rb2O + ZrO2 ⟶ Rb2ZrO3, energy per formula unit of product -1.52 eV
- Cs: reaction Cs2O + ZrO2 ⟶ Cs2ZrO3, energy per formula unit of product -1.46 eV

---

## Ternary oxides from ZrO2 and oxides of the alkali metals (±14 kJ/mol)

element  reaction                 reaction energy per formula unit formed (kJ/mol)
Li       2 Li2O + ZrO2 = Li4ZrO4  4
K        2 K2O + ZrO2 = K4ZrO4    -187
Cs       2 Cs2O + ZrO2 = Cs4ZrO4  -190

---

## Ternary chlorides from AlCl3 and chlorides of the alkali metals (±7 kJ/mol)

- K: reaction 3 KCl + AlCl3 → K3AlCl6, energy per formula unit of product 17 kJ/mol
- Rb: reaction 3 RbCl + AlCl3 → Rb3AlCl6, energy per formula unit of product -12 kJ/mol
- Cs: reaction 3 CsCl + AlCl3 → Cs3AlCl6, energy per formula unit of product -34 kJ/mol